Mixtures of solids and their lowest-energy products at 0 K (calculated)

ZrF4 + MnF4: no products of lower energy found

ThF4 + Ni: no products of lower energy found

InF3 + V = In + VF3
Formation energies (kcal/mol): InF3 -253.5; V 0.0; In 0.0; VF3 -292.1.
ΔE = 1×(0.0) + 1×(-292.1) − 1×(-253.5) − 1×(0.0) ≈ -39 ± 2 kcal/mol

MoSe2 + 4 Li = Mo + 2 Li2Se
Formation energies (kcal/mol): MoSe2 -52.8; Li 0.0; Mo 0.0; Li2Se -100.5.
ΔE = 1×(0.0) + 2×(-100.5) − 1×(-52.8) − 4×(0.0) ≈ -148 ± 6 kcal/mol

CuTe + 2 Rb = Cu + Rb2Te
Formation energies (kcal/mol): CuTe -6; Rb 0; Cu 0; Rb2Te -81.
ΔE = 1×(0) + 1×(-81) − 1×(-6) − 2×(0) = -75 ± 4 kcal/mol

TlI + RhI3: no products of lower energy found

PdSe2 + IrSe2: no products of lower energy found

ThBr4 + PaBr5: no products of lower energy found


2 PmBr3 + Dy ⟶ DyBr2 + 2 PmBr2   -1.48 ± 0.18 eV
3 CoBr2 + 2 Sm ⟶ 3 Co + 2 SmBr3   -10.87 ± 0.2 eV
SnF2 + Ba ⟶ Sn + BaF2   -5.51 ± 0.08 eV
AlBr3 + Tm ⟶ Al + TmBr3   -2.91 ± 0.1 eV
BaS + W: no products of lower energy found
TbF3 + Cs: no products of lower energy found
WCl4 + PaCl5: no products of lower energy found
Nb2O5 + WO2: no products of lower energy found


BaI2 + IrI3: no products of lower energy found

Nd2Se3 + Tm2Se3: no products of lower energy found

PbBr2 + Bi: no products of lower energy found

AsF5 + PdF4: no products of lower energy found

TbBr3 + Hg2Br2: no products of lower energy found

GeF4 + HF: no products of lower energy found


CoBr2 + Hg2Br2: no products of lower energy found
GeO2 + Np ⟶ Ge + NpO2   -5.02 ± 0.08 eV
FeBr2 + PaBr5: no products of lower energy found
CaO + Gd: no products of lower energy found


Cs2S + Sr = 2 Cs + SrS   -28 ± 3 kcal/mol
BeBr2 + ScBr3: no products of lower energy found
3 PdF4 + 4 Dy = 3 Pd + 4 DyF3   -1232 ± 9 kcal/mol
HgBr2 + 2 Na = Hg + 2 NaBr   -131 ± 2 kcal/mol
MnI2 + HoI3: no products of lower energy found
PCl3 + MoCl6 = MoPCl9   -26 ± 1.8 kcal/mol


Fe2O3 + 3 Mg → 2 Fe + 3 MgO
Formation energies (eV): Fe2O3 −8.61; Mg 0.00; Fe 0.00; MgO −6.26.
ΔE = 2×(0.00) + 3×(−6.26) − 1×(−8.61) − 3×(0.00) = −10.17 ± 0.16 eV

WSe2 + Yb2Se3: no products of lower energy found